# Crystal structures of Li3VO3F2 (calculated, ±6 kJ/mol)

a) P1, 89.4 Å³ per formula unit, relative energy 349.2 kJ/mol
   Li: 1 to 3 F at 1.82–2.32 Å, 2 to 4 O at 1.85–2.06 Å
   V: 3 O at 1.85–1.98 Å, 3 F at 2.02–2.14 Å
   O: 0 to 1 O at 1.49 Å, 2 to 4 Li at 1.85–2.06 Å, 0 to 2 V at 1.85–1.98 Å
   F: 2 to 3 Li at 1.82–2.32 Å, 1 to 2 V at 2.02–2.14 Å

b) P1, 87.6 Å³ per formula unit, relative energy 35.2 kJ/mol
   Li: 1 to 3 F at 1.85–1.98 Å, 3 to 4 O at 1.93–2.24 Å
   V: 4 O at 1.69–2.07 Å, 2 F at 2.08–2.19 Å
   O: 1 to 2 V at 1.69–2.07 Å, 2 to 4 Li at 1.93–2.24 Å
   F: 3 Li at 1.85–1.98 Å, 1 V at 2.08–2.19 Å

c) Cm, 93.3 Å³ per formula unit, relative energy 0.0 kJ/mol
   Li: 2 to 3 F at 1.83–1.92 Å, 2 to 3 O at 1.99–2.43 Å
   V: 4 O at 1.65–1.84 Å, 1 F at 2.24 Å
   O: 1 to 2 V at 1.65–1.84 Å, 2 to 3 Li at 1.99–2.43 Å
   F: 3 to 4 Li at 1.83–1.92 Å, 0 to 1 V at 2.24 Å